Relaxed crystal structure (calculated, machine-learned potential, ±0.7 kcal/mol per atom)

Li3FeF6
Space group P-31c (No. 163), 20 atoms in the conventional cell
Cell: a = 4.998 Å, c = 9.401 Å
Li ×4 at 0.3333 0.6667 0.9453; neighbours 6 F at 1.89–2.33 Å
Li ×2 at 0.0000 0.0000 0.2500; neighbours 6 F at 2.04 Å
Fe ×2 at 0.3333 0.6667 0.2500; neighbours 6 F at 1.91 Å
F ×12 at 0.0258 0.6726 0.3693; neighbours 3 Li at 1.89–2.33 Å, 1 Fe at 1.91 Å
Volume 101.7 Å³ per formula unit, formation energy -678 kcal/mol